# Crystal structures (calculated, machine-learned potential, ±0.7 kcal/mol per atom)

Sr17Ta10S42
Space group P1 (No. 1), 69 atoms in the conventional cell
Cell: a = 12.112 Å, b = 12.159 Å, c = 12.168 Å, α = 96.32 °, β = 96.38 °, γ = 96.40 °
Sr: neighbours 7 to 8 S at 2.92–3.78 Å
Ta: neighbours 4 to 6 S at 2.23–2.73 Å
S: neighbours 1 to 2 Ta at 2.23–2.73 Å, 2 to 4 Sr at 2.92–3.78 Å
Volume 1756.2 Å³ per formula unit, formation energy -2805 kcal/mol

SrTiS3
Space group P6_3/mmc (No. 194), 10 atoms in the conventional cell
Cell: a = 6.539 Å, c = 5.746 Å
Sr ×2 at 0.6667 0.3333 0.2500; neighbours 12 S at 3.27–3.41 Å
Ti ×2 at 0.0000 0.0000 0.0000; neighbours 6 S at 2.41 Å, 2 Ti at 2.87 Å
S ×6 at 0.8295 0.6589 0.7500; neighbours 2 Ti at 2.41 Å, 4 Sr at 3.27–3.41 Å
Volume 106.4 Å³ per formula unit, formation energy -202 kcal/mol
Same arrangement of atoms: BaMnO3, BaNbS3, BaCoO3

SrTm2S4
Space group Pnma (No. 62), 28 atoms in the conventional cell
Cell: a = 11.846 Å, b = 3.937 Å, c = 14.136 Å
Sr ×4 at 0.2582 0.7500 0.3383; neighbours 8 S at 3.05–3.27 Å
Tm ×4 at 0.9336 0.7500 0.3890; neighbours 6 S at 2.67–2.72 Å
Tm ×4 at 0.9181 0.7500 0.8992; neighbours 6 S at 2.65–2.72 Å
S ×4 at 0.7066 0.7500 0.8273; neighbours 3 Tm at 2.70–2.72 Å, 2 Sr at 3.09 Å
S ×4 at 0.6285 0.7500 0.5265; neighbours 3 Tm at 2.70–2.72 Å, 2 Sr at 3.05 Å
S ×4 at 0.5238 0.7500 0.2841; neighbours 3 Tm at 2.65–2.67 Å, 2 Sr at 3.24–3.27 Å
S ×4 at 0.9137 0.7500 0.5773; neighbours 3 Tm at 2.67–2.72 Å, 2 Sr at 3.07 Å
Volume 164.8 Å³ per formula unit, formation energy -397 kcal/mol